Relaxed crystal structure (calculated, machine-learned potential, ±0.03 eV/atom)

### Na3CaTiP3O12
Space group Cc (No. 9), 80 atoms in the conventional cell
Cell: a = 15.226 Å, b = 8.886 Å, c = 8.805 Å, β = 123.82 °
Na ×4 at 0.2503 0.7791 0.4981; neighbours 6 O at 2.27–2.59 Å
Na ×4 at 0.5119 0.8827 0.7480; neighbours 8 O at 2.33–2.89 Å
Na ×4 at 0.8142 0.0530 0.8934; neighbours 7 O at 2.35–2.61 Å
Ca ×4 at 0.3862 0.7644 0.3525; neighbours 6 O at 2.13–2.36 Å
Ti ×4 at 0.6032 0.7374 0.1514; neighbours 6 O at 1.84–2.20 Å
P ×4 at 0.5011 0.5430 0.7789; neighbours 4 O at 1.48–1.62 Å
P ×4 at 0.6425 0.0886 0.0367; neighbours 4 O at 1.49–1.60 Å
P ×4 at 0.3563 0.1343 0.4531; neighbours 4 O at 1.49–1.59 Å
O ×4 at 0.3551 0.9677 0.4889; neighbours 1 P at 1.52 Å, 2 Na at 2.33–2.35 Å, 1 Ca at 2.36 Å
O ×4 at 0.6621 0.9156 0.0562; neighbours 1 P at 1.56 Å, 1 Ti at 2.20 Å, 3 Na at 2.40–2.57 Å
O ×4 at 0.5580 0.4225 0.7231; neighbours 1 P at 1.62 Å, 1 Ti at 1.84 Å
O ×4 at 0.9429 0.9646 0.8459; neighbours 1 P at 1.48 Å, 1 Ca at 2.22 Å, 1 Na at 2.35 Å
O ×4 at 0.7246 0.1641 0.2146; neighbours 1 P at 1.51 Å, 1 Ca at 2.23 Å, 2 Na at 2.38–2.52 Å
O ×4 at 0.2588 0.1756 0.2597; neighbours 1 P at 1.56 Å, 1 Ti at 2.08 Å, 2 Na at 2.27–2.61 Å
O ×4 at 0.6439 0.1361 0.8628; neighbours 1 P at 1.60 Å, 1 Ti at 1.96 Å, 2 Na at 2.56–2.81 Å
O ×4 at 0.3521 0.2374 0.5824; neighbours 1 P at 1.49 Å, 1 Ca at 2.13 Å, 1 Na at 2.35 Å
O ×4 at 0.5343 0.1182 0.9933; neighbours 1 P at 1.49 Å, 1 Ca at 2.14 Å, 2 Na at 2.45–2.89 Å
O ×4 at 0.4628 0.1772 0.4700; neighbours 1 P at 1.59 Å, 1 Ti at 1.97 Å, 1 Na at 2.51 Å
O ×4 at 0.4279 0.6437 0.6175; neighbours 1 P at 1.52 Å, 1 Ca at 2.31 Å, 3 Na at 2.41–2.59 Å
O ×4 at 0.5916 0.6395 0.9335; neighbours 1 P at 1.55 Å, 1 Ti at 2.02 Å, 2 Na at 2.27–2.57 Å
Volume 247.4 Å³ per formula unit, formation energy -2.762 eV/atom